## Crystal structures (computed, from a machine-learned potential, ±1.2 kcal/mol per atom)

SmGe3
Space group P6_3/mmc (No. 194), 8 atoms in the conventional cell
Cell: a = 6.075 Å, c = 5.039 Å
Sm ×2 at 0.6667 0.3333 0.2500; neighbours 12 Ge at 3.04–3.19 Å, 6 Sm at 4.32 Å
Ge ×6 at 0.2943 0.1471 0.7500; neighbours 2 Ge at 2.68 Å, 4 Sm at 3.04–3.19 Å
Volume 80.5 Å³ per formula unit, formation energy -41 kcal/mol

---

TaVO5
Space group P2_1/c (No. 14), 56 atoms in the conventional cell
Cell: a = 13.714 Å, b = 5.461 Å, c = 13.729 Å, β = 119.77 °
Ta ×4 at 0.9393 0.7479 0.7960; neighbours 6 O at 1.89–2.07 Å
Ta ×4 at 0.4400 0.7464 0.6433; neighbours 6 O at 1.89–2.06 Å
V ×4 at 0.6528 0.7636 0.5614; neighbours 4 O at 1.69–1.74 Å
V ×4 at 0.1533 0.7360 0.5913; neighbours 4 O at 1.69–1.74 Å
O ×4 at 0.4978 0.0352 0.7314; neighbours 2 Ta at 1.89–1.90 Å
O ×4 at 0.0081 0.5411 0.7376; neighbours 2 Ta at 1.89–1.91 Å
O ×4 at 0.3791 0.9586 0.5004; neighbours 1 V at 1.69 Å, 1 Ta at 2.06 Å
O ×4 at 0.3771 0.4558 0.5360; neighbours 1 V at 1.69 Å, 1 Ta at 2.04 Å
O ×4 at 0.8841 0.4541 0.8465; neighbours 1 V at 1.69 Å, 1 Ta at 2.04 Å
O ×4 at 0.8692 0.9568 0.8710; neighbours 1 V at 1.69 Å, 1 Ta at 2.07 Å
O ×4 at 0.2952 0.7717 0.6333; neighbours 1 V at 1.74 Å, 1 Ta at 1.93 Å
O ×4 at 0.7957 0.7543 0.6603; neighbours 1 V at 1.74 Å, 1 Ta at 1.93 Å
O ×4 at 0.0752 0.7344 0.9491; neighbours 1 V at 1.70 Å, 1 Ta at 2.00 Å
O ×4 at 0.5764 0.7127 0.6267; neighbours 1 V at 1.71 Å, 1 Ta at 2.00 Å
Volume 111.6 Å³ per formula unit, formation energy -434 kcal/mol

## Crystal structure (±0.7 kcal/mol per atom)

Ba3MgCr2O8
Space group P1 (No. 1), 14 atoms in the conventional cell
Cell: a = 5.749 Å, b = 5.757 Å, c = 8.110 Å, α = 69.26 °, β = 69.26 °, γ = 60.08 °
Ba ×1; neighbours 10 O at 2.53–2.96 Å
Ba ×1; neighbours 10 O at 2.54–2.97 Å
Ba ×1; neighbours 11 O at 2.84–3.63 Å
Mg ×1; neighbours 6 O at 2.07–2.11 Å
Cr ×1; neighbours 4 O at 1.70–1.81 Å
Cr ×1; neighbours 4 O at 1.70–1.82 Å
O ×1; neighbours 1 Cr at 1.70 Å, 4 Ba at 2.53–3.63 Å
O ×1; neighbours 1 Cr at 1.70 Å, 3 Ba at 2.54–3.18 Å
O ×1; neighbours 1 Cr at 1.81 Å, 1 Mg at 2.08 Å, 4 Ba at 2.86–2.96 Å
O ×1; neighbours 1 Cr at 1.82 Å, 1 Mg at 2.11 Å, 4 Ba at 2.93–2.96 Å
O ×1; neighbours 1 Cr at 1.80 Å, 1 Mg at 2.08 Å, 4 Ba at 2.85–2.96 Å
O ×1; neighbours 1 Cr at 1.81 Å, 1 Mg at 2.07 Å, 4 Ba at 2.84–2.93 Å
O ×1; neighbours 1 Cr at 1.81 Å, 1 Mg at 2.11 Å, 4 Ba at 2.89–2.97 Å
O ×1; neighbours 1 Cr at 1.81 Å, 1 Mg at 2.10 Å, 4 Ba at 2.88–2.97 Å
Volume 212.3 Å³ per formula unit, formation energy -844 kcal/mol